Relaxed crystal structures (computed, ±1.2 kcal/mol per atom)

### MoH4CN2O4
Space group P2/c (No. 13), 72 atoms in the conventional cell
Cell: a = 7.501 Å, b = 7.335 Å, c = 12.953 Å, β = 91.73 °
Mo ×2 at 0.5000 0.4816 0.2500; neighbours 6 O at 1.70–2.33 Å
Mo ×4 at 0.8288 0.7529 0.1607; neighbours 6 O at 1.70–2.34 Å
H ×4 at 0.3094 0.0641 0.1611; neighbours 1 N at 1.01 Å
H ×4 at 0.2943 0.0517 0.0284; neighbours 1 N at 1.01 Å
H ×4 at 0.3514 0.5839 0.0128; neighbours 1 N at 1.01 Å
H ×4 at 0.3442 0.7879 0.9459; neighbours 1 N at 1.01 Å
H ×4 at 0.9849 0.3360 0.0943; neighbours 1 N at 1.01 Å
H ×4 at 0.9810 0.1361 0.1645; neighbours 1 N at 1.01 Å
C ×4 at 0.3251 0.8101 0.1012; neighbours 1 O at 1.28 Å, 2 N at 1.33 Å
C ×2 at 0.0000 0.3647 0.2500; neighbours 1 O at 1.28 Å, 2 N at 1.33 Å
N ×4 at 0.2887 0.9874 0.0973; neighbours 2 H at 1.01 Å, 1 C at 1.33 Å
N ×4 at 0.3545 0.7212 0.0139; neighbours 2 H at 1.01 Å, 1 C at 1.33 Å
N ×4 at 0.9689 0.2732 0.1629; neighbours 2 H at 1.01 Å, 1 C at 1.33 Å
O ×4 at 0.3311 0.7266 0.1879; neighbours 1 C at 1.28 Å, 2 Mo at 2.33 Å
O ×2 at 0.0000 0.5394 0.2500; neighbours 1 C at 1.28 Å, 2 Mo at 2.31 Å
O ×4 at 0.6618 0.5591 0.1471; neighbours 2 Mo at 1.90–1.92 Å
O ×2 at 0.0000 0.8756 0.2500; neighbours 2 Mo at 1.93 Å
O ×4 at 0.9466 0.7075 0.0533; neighbours 1 Mo at 1.70 Å
O ×4 at 0.7057 0.9418 0.1264; neighbours 1 Mo at 1.72 Å
O ×4 at 0.3727 0.3392 0.1744; neighbours 1 Mo at 1.70 Å
Volume 118.7 Å³ per formula unit, formation energy -280 kcal/mol

### As2S2O9
Space group P2_1/c (No. 14), 52 atoms in the conventional cell
Cell: a = 6.719 Å, b = 6.691 Å, c = 16.268 Å, β = 93.56 °
As ×4 at 0.3009 0.2569 0.0302; neighbours 3 O at 1.75–1.88 Å
As ×4 at 0.1795 0.1149 0.2065; neighbours 3 O at 1.76–1.87 Å
S ×4 at 0.8578 0.2254 0.0690; neighbours 4 O at 1.42–1.54 Å
S ×4 at 0.2732 0.5655 0.1738; neighbours 4 O at 1.42–1.54 Å
O ×4 at 0.3300 0.1191 0.1219; neighbours 2 As at 1.75 Å
O ×4 at 0.0301 0.2247 0.0107; neighbours 1 S at 1.54 Å, 1 As at 1.84 Å
O ×4 at 0.9369 0.1062 0.1443; neighbours 1 S at 1.53 Å, 1 As at 1.87 Å
O ×4 at 0.7001 0.1098 0.0295; neighbours 1 S at 1.43 Å
O ×4 at 0.8106 0.4248 0.0916; neighbours 1 S at 1.42 Å
O ×4 at 0.2776 0.5045 0.0830; neighbours 1 S at 1.54 Å, 1 As at 1.88 Å
O ×4 at 0.1695 0.3929 0.2162; neighbours 1 S at 1.53 Å, 1 As at 1.87 Å
O ×4 at 0.1423 0.7334 0.1779; neighbours 1 S at 1.43 Å
O ×4 at 0.4720 0.5889 0.2080; neighbours 1 S at 1.42 Å
Volume 182.5 Å³ per formula unit, formation energy -411 kcal/mol

### Cs2DyCl5
Space group Pnma (No. 62), 32 atoms in the conventional cell
Cell: a = 9.382 Å, b = 7.392 Å, c = 15.065 Å
Cs ×4 at 0.4716 0.2500 0.2906; neighbours 10 Cl at 3.41–3.70 Å
Cs ×4 at 0.3307 0.7500 0.0843; neighbours 11 Cl at 3.50–4.43 Å
Dy ×4 at 0.3162 0.7500 0.4332; neighbours 6 Cl at 2.56–2.72 Å
Cl ×4 at 0.5000 0.0000 0.5000; neighbours 2 Dy at 2.72 Å, 4 Cs at 3.67–3.83 Å
Cl ×8 at 0.1578 0.4895 0.3799; neighbours 1 Dy at 2.56 Å, 4 Cs at 3.55–3.69 Å
Cl ×4 at 0.2932 0.2500 0.0935; neighbours 1 Dy at 2.62 Å, 5 Cs at 3.41–4.43 Å
Cl ×4 at 0.4825 0.7500 0.2963; neighbours 1 Dy at 2.59 Å, 4 Cs at 3.50–3.73 Å
Volume 261.2 Å³ per formula unit, formation energy -471 kcal/mol

### K
Space group Im-3 (No. 204), 162 atoms in the conventional cell
Cell: a = 22.687 Å
K ×2 at 0.5000 0.5000 0.5000; neighbours 12 K at 4.32 Å
K ×12 at 0.5000 0.0000 0.5922; neighbours 10 K at 4.18–5.01 Å
K ×12 at 0.5000 0.0000 0.7991; neighbours 15 K at 4.70–5.03 Å
K ×16 at 0.3112 0.6888 0.3112; neighbours 10 K at 4.75–4.96 Å
K ×24 at 0.3402 0.6033 0.5000; neighbours 12 K at 3.96–4.92 Å
K ×24 at 0.1774 0.6662 0.5000; neighbours 9 K at 3.96–5.03 Å
K ×24 at 0.8801 0.3081 0.0000; neighbours 10 K at 4.66–4.92 Å
K ×48 at 0.0938 0.6879 0.3353; neighbours 12 K at 4.22–4.99 Å
Volume 72.1 Å³ per formula unit, formation energy 1 kcal/mol

### Y6Ni20P13
Space group P-6 (No. 174), 39 atoms in the conventional cell
Cell: a = 12.635 Å, c = 3.726 Å
Y ×3 at 0.4700 0.1879 0.5000; neighbours 7 P at 2.86–3.70 Å, 10 Ni at 2.91–3.15 Å, 4 Y at 3.73–3.87 Å
Y ×3 at 0.5307 0.8122 0.0000; neighbours 8 P at 2.83–3.71 Å, 10 Ni at 2.91–3.52 Å, 4 Y at 3.73–3.88 Å
Ni ×1 at 0.3333 0.6667 0.5000; neighbours 3 P at 2.21 Å, 6 Y at 2.91 Å
Ni ×1 at 0.6667 0.3333 0.0000; neighbours 3 P at 2.21 Å, 6 Y at 2.91 Å
Ni ×3 at 0.1957 0.0907 0.5000; neighbours 4 P at 2.14–2.34 Å, 7 Ni at 2.47–2.71 Å, 1 Y at 3.04 Å
Ni ×3 at 0.8486 0.9282 0.0000; neighbours 5 P at 2.29–2.60 Å, 9 Ni at 2.62–2.87 Å, 1 Y at 3.52 Å
Ni ×3 at 0.4373 0.4162 0.5000; neighbours 4 P at 2.27–2.30 Å, 4 Ni at 2.67–2.69 Å, 4 Y at 3.02–3.11 Å
Ni ×3 at 0.5652 0.5863 0.0000; neighbours 4 P at 2.25–2.32 Å, 4 Ni at 2.67–2.69 Å, 4 Y at 3.01–3.12 Å
Ni ×3 at 0.0780 0.3199 0.5000; neighbours 4 P at 2.24–2.33 Å, 5 Ni at 2.47–2.84 Å, 3 Y at 2.97–3.15 Å
Ni ×3 at 0.9288 0.6824 0.0000; neighbours 4 P at 2.30–2.32 Å, 5 Ni at 2.59–2.67 Å, 3 Y at 3.02–3.07 Å
P ×3 at 0.2335 0.2819 0.5000; neighbours 7 Ni at 2.22–2.60 Å, 2 Y at 2.83 Å
P ×3 at 0.7676 0.7207 0.0000; neighbours 7 Ni at 2.25–2.34 Å, 3 Y at 2.86–3.71 Å
P ×3 at 0.4766 0.6149 0.5000; neighbours 5 Ni at 2.21–2.30 Å, 5 Y at 2.90–3.70 Å
P ×3 at 0.5241 0.3860 0.0000; neighbours 5 Ni at 2.21–2.32 Å, 5 Y at 2.89–3.71 Å
P ×1 at 0.0000 0.0000 0.5000; neighbours 9 Ni at 2.14–2.49 Å
Volume 515.2 Å³ per formula unit, formation energy -889 kcal/mol

### Li9Co5Mn2O16
Space group P-1 (No. 2), 32 atoms in the conventional cell
Cell: a = 2.839 Å, b = 5.748 Å, c = 15.972 Å, α = 91.02 °, β = 90.24 °, γ = 91.40 °
Li ×2 at 0.0062 0.2502 0.8726; neighbours 6 O at 2.00–2.12 Å
Li ×1 at 0.5000 0.5000 0.0000; neighbours 6 O at 2.08–2.17 Å
Li ×2 at 0.4981 0.0062 0.7445; neighbours 6 O at 1.92–2.23 Å
Li ×2 at 0.0010 0.7633 0.6152; neighbours 6 O at 1.99–2.24 Å
Li ×1 at 0.5000 0.5000 0.5000; neighbours 6 O at 1.99–2.09 Å
Li ×1 at 0.5000 0.0000 0.5000; neighbours 6 O at 2.00–2.06 Å
Mn ×2 at 0.0071 0.7502 0.8728; neighbours 6 O at 1.89–2.10 Å
Co ×1 at 0.5000 0.0000 0.0000; neighbours 6 O at 1.92 Å
Co ×2 at 0.4813 0.5029 0.2522; neighbours 6 O at 1.88–1.96 Å
Co ×2 at 0.9944 0.7513 0.3794; neighbours 6 O at 1.78–1.96 Å
O ×2 at 0.5431 0.5077 0.8702; neighbours 2 Mn at 1.89–2.09 Å, 1 Co at 1.96 Å, 3 Li at 2.00–2.10 Å
O ×2 at 0.9901 0.7739 0.9953; neighbours 2 Co at 1.92 Å, 1 Mn at 1.96 Å, 3 Li at 2.08–2.17 Å
O ×2 at 0.5287 0.0057 0.1207; neighbours 2 Mn at 1.90–2.10 Å, 1 Co at 1.93 Å, 3 Li at 2.00–2.16 Å
O ×2 at 0.0079 0.2752 0.7432; neighbours 3 Co at 1.91–1.96 Å, 3 Li at 2.08–2.11 Å
O ×2 at 0.4959 0.0302 0.6247; neighbours 2 Co at 1.89 Å, 4 Li at 1.92–2.13 Å
O ×2 at 0.9989 0.7464 0.4907; neighbours 1 Co at 1.78 Å, 5 Li at 1.99–2.06 Å
O ×2 at 0.4842 0.5231 0.3698; neighbours 3 Co at 1.88–1.94 Å, 3 Li at 2.09–2.24 Å
O ×2 at 0.9734 0.2736 0.2481; neighbours 2 Co at 1.93 Å, 1 Mn at 1.93 Å, 3 Li at 2.07–2.23 Å
Volume 260.5 Å³ per formula unit, formation energy -1347 kcal/mol

### MgSi2
Space group P2_1/c (No. 14), 24 atoms in the conventional cell
Cell: a = 6.045 Å, b = 10.418 Å, c = 7.005 Å, β = 92.09 °
Mg ×4 at 0.4937 0.1212 0.7461; neighbours 8 Si at 2.70–3.06 Å, 2 Mg at 3.02–3.14 Å
Mg ×4 at 0.9938 0.5758 0.6972; neighbours 7 Si at 2.69–3.06 Å, 3 Mg at 3.02–3.19 Å
Si ×4 at 0.2726 0.1240 0.1651; neighbours 3 Si at 2.39–2.41 Å, 4 Mg at 2.69–3.02 Å
Si ×4 at 0.8313 0.6906 0.0236; neighbours 3 Si at 2.38–2.41 Å, 3 Mg at 2.77–2.88 Å
Si ×4 at 0.6697 0.3809 0.6616; neighbours 3 Si at 2.39–2.45 Å, 4 Mg at 2.78–3.06 Å
Si ×4 at 0.2252 0.8077 0.5245; neighbours 3 Si at 2.38–2.45 Å, 4 Mg at 2.70–3.06 Å
Volume 55.1 Å³ per formula unit, formation energy 9 kcal/mol

### LaFeGe3
Space group I4mm (No. 107), 10 atoms in the conventional cell
Cell: a = 4.325 Å, c = 9.969 Å
La ×2 at 0.0000 0.0000 0.4346; neighbours 12 Ge at 3.12–3.35 Å, 5 Fe at 3.34–3.47 Å, 4 La at 4.33 Å
Fe ×2 at 0.5000 0.5000 0.2694; neighbours 5 Ge at 2.27–2.35 Å, 5 La at 3.34–3.47 Å
Ge ×4 at 0.5000 0.0000 0.1773; neighbours 2 Fe at 2.35 Å, 2 Ge at 2.81 Å, 4 La at 3.25–3.35 Å
Ge ×2 at 0.5000 0.5000 0.4974; neighbours 1 Fe at 2.27 Å, 4 Ge at 2.81 Å, 4 La at 3.12 Å
Volume 93.3 Å³ per formula unit, formation energy -63 kcal/mol